Relaxed crystal structures (calculated, ±0.05 eV/atom)

Li9Co5Mn2O16
Space group C2/m (No. 12), 64 atoms in the conventional cell
Cell: a = 20.091 Å, b = 2.809 Å, c = 9.489 Å, β = 107.44 °
Li ×4; neighbours 6 O at 2.02–2.20 Å
Li ×4; neighbours 6 O at 1.97–2.13 Å
Li ×4; neighbours 6 O at 2.06–2.11 Å
Li ×4; neighbours 6 O at 2.00–2.12 Å
Li ×2; neighbours 6 O at 2.02–2.04 Å
Mn ×4; neighbours 6 O at 1.78–2.00 Å, 2 Mn at 2.81 Å
Co ×4; neighbours 6 O at 1.91 Å
Co ×2; neighbours 6 O at 1.91 Å
Co ×4; neighbours 6 O at 1.90–1.92 Å
O ×4; neighbours 2 Mn at 1.89 Å, 4 Li at 2.00–2.12 Å
O ×4; neighbours 3 Co at 1.91 Å, 3 Li at 2.06–2.13 Å
O ×4; neighbours 1 Mn at 1.78 Å, 5 Li at 1.97–2.04 Å
O ×4; neighbours 3 Co at 1.91 Å, 3 Li at 2.05–2.10 Å
O ×4; neighbours 1 Co at 1.92 Å, 2 Mn at 1.95 Å, 3 Li at 2.11 Å
O ×4; neighbours 3 Co at 1.90 Å, 3 Li at 2.08–2.20 Å
O ×4; neighbours 3 Co at 1.91 Å, 3 Li at 2.06–2.11 Å
O ×4; neighbours 2 Co at 1.91 Å, 1 Mn at 2.00 Å, 3 Li at 2.04–2.12 Å
Volume 255.5 Å³ per formula unit, formation energy -1.914 eV/atom

TaMoS4
Space group Pm (No. 6), 6 atoms in the conventional cell
Cell: a = 5.619 Å, b = 3.240 Å, c = 6.269 Å, β = 107.35 °
Ta ×1; neighbours 6 S at 2.44–2.45 Å
Mo ×1; neighbours 6 S at 2.42 Å
S ×1; neighbours 1 Mo at 2.42 Å, 2 Ta at 2.44 Å
S ×1; neighbours 2 Mo at 2.42 Å, 1 Ta at 2.45 Å
S ×1; neighbours 1 Mo at 2.42 Å, 2 Ta at 2.44 Å
S ×1; neighbours 2 Mo at 2.42 Å, 1 Ta at 2.45 Å
Volume 108.9 Å³ per formula unit, formation energy -1.057 eV/atom

Li4Ni3Fe2O10
Space group P-1 (No. 2), 19 atoms in the conventional cell
Cell: a = 4.846 Å, b = 5.942 Å, c = 7.926 Å, α = 69.68 °, β = 82.78 °, γ = 70.83 °
Li ×2; neighbours 5 O at 1.92–2.19 Å
Li ×2; neighbours 4 O at 1.88–2.02 Å
Fe ×2; neighbours 5 O at 1.91–2.15 Å
Ni ×1; neighbours 2 O at 1.86 Å
Ni ×2; neighbours 3 O at 1.85–2.03 Å
O ×2; neighbours 1 O at 1.51 Å, 1 Ni at 1.86 Å, 1 Li at 2.01 Å, 1 Fe at 2.11 Å
O ×2; neighbours 1 O at 1.52 Å, 3 Li at 1.92–2.19 Å, 1 Fe at 2.02 Å
O ×2; neighbours 2 Ni at 1.85–2.03 Å, 1 Fe at 1.91 Å, 2 Li at 2.02 Å
O ×2; neighbours 1 O at 1.52 Å, 2 Li at 1.88–1.92 Å, 1 Fe at 1.98 Å
O ×2; neighbours 1 O at 1.51 Å, 1 Ni at 1.91 Å, 1 Li at 1.92 Å, 1 Fe at 2.15 Å
Volume 202.2 Å³ per formula unit, formation energy -0.976 eV/atom

Li2Co2OF6
Space group P-1 (No. 2), 22 atoms in the conventional cell
Cell: a = 5.240 Å, b = 6.721 Å, c = 8.366 Å, α = 103.57 °, β = 105.28 °, γ = 99.59 °
Li ×2; neighbours 4 F at 1.83–1.91 Å
Li ×2; neighbours 4 F at 1.82–1.93 Å
Co ×2; neighbours 1 O at 1.76 Å, 5 F at 1.92–2.15 Å
Co ×2; neighbours 1 O at 1.76 Å, 5 F at 1.90–2.10 Å
O ×2; neighbours 2 Co at 1.76 Å
F ×2; neighbours 2 Li at 1.83–1.92 Å, 1 Co at 1.92 Å
F ×2; neighbours 1 Li at 1.92 Å, 2 Co at 1.95–2.07 Å
F ×2; neighbours 3 Co at 1.94–2.15 Å
F ×2; neighbours 1 Li at 1.91 Å, 2 Co at 1.97–1.99 Å
F ×2; neighbours 2 Li at 1.82–1.86 Å, 1 Co at 1.92 Å
F ×2; neighbours 2 Li at 1.84–1.93 Å, 1 Co at 1.90 Å
Volume 134.0 Å³ per formula unit, formation energy -2.288 eV/atom

YAuCd
Space group P-62m (No. 189), 9 atoms in the conventional cell
Cell: a = 7.642 Å, c = 3.904 Å
Y ×3; neighbours 5 Au at 3.03–3.10 Å, 6 Cd at 3.22–3.35 Å, 6 Y at 3.90–4.02 Å
Cd ×3; neighbours 4 Au at 2.78–2.87 Å, 6 Y at 3.22–3.35 Å, 2 Cd at 3.44 Å
Au ×2; neighbours 3 Cd at 2.87 Å, 6 Y at 3.03 Å
Au ×1; neighbours 6 Cd at 2.78 Å, 3 Y at 3.10 Å
Volume 65.8 Å³ per formula unit, formation energy -0.695 eV/atom
Same arrangement of atoms: CeIrIn, SmIrIn, MgTmAu, YbPdIn

Mo3WTe6S2
Space group P3m1 (No. 156), 12 atoms in the conventional cell
Cell: a = 3.412 Å, c = 37.091 Å
Te ×1; neighbours 3 Mo at 2.70 Å
Te ×1; neighbours 3 Mo at 2.69 Å
Te ×1; neighbours 3 W at 2.70 Å
Te ×1; neighbours 3 W at 2.70 Å
Te ×1; neighbours 3 Mo at 2.70 Å
Te ×1; neighbours 3 Mo at 2.70 Å
Mo ×1; neighbours 6 S at 2.47 Å
Mo ×1; neighbours 6 Te at 2.70 Å, 6 Mo at 3.41 Å
Mo ×1; neighbours 6 Te at 2.69 Å, 6 Mo at 3.41 Å
W ×1; neighbours 6 Te at 2.70 Å, 6 W at 3.41 Å
S ×1; neighbours 3 Mo at 2.47 Å
S ×1; neighbours 3 Mo at 2.47 Å
Volume 374.0 Å³ per formula unit, formation energy -0.362 eV/atom

CdC4N10S4O6
Space group P-1 (No. 2), 100 atoms in the conventional cell
Cell: a = 6.235 Å, b = 15.260 Å, c = 18.004 Å, α = 85.35 °, β = 88.60 °, γ = 78.32 °
Cd ×2; neighbours 1 N at 2.22 Å, 2 O at 2.24–2.48 Å, 2 S at 2.63–2.82 Å
Cd ×2; neighbours 1 N at 2.18 Å, 2 O at 2.27–2.39 Å, 2 S at 2.71–2.80 Å
C ×2; neighbours 2 N at 1.38 Å, 1 S at 1.61 Å
C ×2; neighbours 2 N at 1.38 Å, 1 S at 1.60 Å
C ×2; neighbours 2 N at 1.37 Å, 1 S at 1.60 Å
C ×2; neighbours 2 N at 1.38 Å, 1 S at 1.60 Å
C ×2; neighbours 2 N at 1.17–1.29 Å
C ×2; neighbours 2 N at 1.17–1.29 Å
C ×2; neighbours 2 N at 1.18–1.29 Å
C ×2; neighbours 2 N at 1.17–1.29 Å
S ×2; neighbours 1 N at 1.54 Å
S ×2; neighbours 1 N at 1.54 Å
S ×2; neighbours 1 C at 1.61 Å, 1 Cd at 2.63 Å
S ×2; neighbours 1 C at 1.60 Å, 1 Cd at 2.80 Å
S ×2; neighbours 1 N at 1.64 Å, 1 O at 1.65 Å
S ×2; neighbours 1 N at 1.62 Å, 1 O at 1.67 Å
S ×2; neighbours 1 C at 1.60 Å, 1 Cd at 2.71 Å
S ×2; neighbours 1 C at 1.60 Å, 1 Cd at 2.82 Å
N ×2; neighbours 1 C at 1.29 Å, 1 S at 1.62 Å
N ×2; neighbours 1 C at 1.29 Å, 1 S at 1.64 Å
N ×2; neighbours 1 N at 1.29 Å, 1 C at 1.38 Å
N ×2; neighbours 1 N at 1.29 Å, 1 C at 1.38 Å
N ×2; neighbours 1 C at 1.17 Å
N ×2; neighbours 1 C at 1.17 Å
N ×2; neighbours 1 C at 1.18 Å, 1 Cd at 2.22 Å
N ×2; neighbours 1 C at 1.17 Å, 1 Cd at 2.18 Å
N ×2; neighbours 3 O at 1.22–1.29 Å
N ×2; neighbours 3 O at 1.22–1.29 Å
N ×2; neighbours 1 N at 1.29 Å, 1 C at 1.37 Å
N ×2; neighbours 1 N at 1.29 Å, 1 C at 1.38 Å
N ×2; neighbours 1 N at 1.29 Å, 1 C at 1.38 Å
N ×2; neighbours 1 N at 1.29 Å, 1 C at 1.38 Å
N ×2; neighbours 1 C at 1.29 Å, 1 S at 1.54 Å
N ×2; neighbours 1 C at 1.29 Å, 1 S at 1.54 Å
N ×2; neighbours 1 N at 1.29 Å, 1 C at 1.38 Å
N ×2; neighbours 1 N at 1.29 Å, 1 C at 1.38 Å
N ×2; neighbours 3 O at 1.19–1.52 Å
N ×2; neighbours 3 O at 1.19–1.48 Å
O ×2; neighbours 1 N at 1.22 Å
O ×2; neighbours 1 N at 1.22 Å
O ×2; neighbours 1 N at 1.26 Å, 1 Cd at 2.48 Å
O ×2; neighbours 1 N at 1.29 Å, 1 Cd at 2.27 Å
O ×2; neighbours 1 N at 1.29 Å, 1 Cd at 2.24 Å
O ×2; neighbours 1 N at 1.27 Å, 1 Cd at 2.39 Å
O ×2; neighbours 1 N at 1.19 Å
O ×2; neighbours 1 N at 1.19 Å
O ×2; neighbours 1 N at 1.52 Å, 1 S at 1.65 Å
O ×2; neighbours 1 N at 1.48 Å, 1 S at 1.67 Å
O ×2; neighbours 1 N at 1.19 Å
O ×2; neighbours 1 N at 1.20 Å
Volume 418.0 Å³ per formula unit, formation energy 0.495 eV/atom

EuPt2Ge2
Space group P4/nmm (No. 129), 10 atoms in the conventional cell
Cell: a = 4.337 Å, c = 9.992 Å
Eu ×2; neighbours 9 Ge at 3.28–3.83 Å, 9 Pt at 3.30–3.70 Å, 4 Eu at 4.34 Å
Ge ×2; neighbours 5 Pt at 2.46–2.52 Å, 5 Eu at 3.31–3.83 Å
Ge ×2; neighbours 4 Pt at 2.50 Å, 4 Eu at 3.28 Å
Pt ×2; neighbours 5 Ge at 2.46–2.50 Å, 5 Eu at 3.30–3.70 Å
Pt ×2; neighbours 4 Ge at 2.52 Å, 4 Pt at 3.07 Å, 4 Eu at 3.34 Å
Volume 94.0 Å³ per formula unit, formation energy -0.833 eV/atom
Same arrangement of atoms: DyIr2Si2, SmIr2Ge2, UPt2Si2, LaPt2Si2


Relaxed crystal structures (±0.05 eV per atom)

Ta2N
Space group P-31m (No. 162), 9 atoms in the conventional cell
Cell: a = 5.273 Å, c = 4.934 Å
Ta ×6; neighbours 3 N at 2.14–2.16 Å
N ×2; neighbours 6 Ta at 2.16 Å
N ×1; neighbours 6 Ta at 2.14 Å
Volume 39.6 Å³ per formula unit, formation energy -2.98 eV per formula unit

---

NaAl2Ga2PS5O24
Space group P1 (No. 1), 105 atoms in the conventional cell
Cell: a = 8.044 Å, b = 8.049 Å, c = 21.705 Å, α = 89.88 °, β = 89.86 °, γ = 60.18 °
Na: neighbours 6 to 7 O at 2.32–3.03 Å
Al: neighbours 6 O at 1.76–1.96 Å
Ga: neighbours 6 O at 1.83–2.01 Å
P: neighbours 4 O at 1.51–1.54 Å
S: neighbours 4 O at 1.44–1.49 Å
O: neighbours 0 to 1 S at 1.44–1.49 Å, 0 to 1 Ga at 1.83–2.01 Å, 0 to 1 P at 1.51–1.54 Å, 0 to 1 Na at 2.32–3.03 Å, 0 to 1 Al at 1.76–1.96 Å
Volume 406.4 Å³ per formula unit, formation energy -73.38 eV per formula unit

---

LiSn4P3O12
Space group P-1 (No. 2), 40 atoms in the conventional cell
Cell: a = 7.624 Å, b = 8.329 Å, c = 9.744 Å, α = 96.68 °, β = 108.20 °, γ = 93.86 °
Li ×2; neighbours 4 O at 1.85–2.28 Å
Sn ×2; neighbours 4 O at 2.11–2.84 Å
Sn ×2; neighbours 4 O at 2.19–2.72 Å
Sn ×2; neighbours 6 O at 2.16–2.88 Å
Sn ×2; neighbours 4 O at 2.13–2.54 Å
P ×2; neighbours 4 O at 1.51–1.59 Å
P ×2; neighbours 4 O at 1.53–1.56 Å
P ×2; neighbours 4 O at 1.48–1.57 Å
O ×2; neighbours 1 P at 1.55 Å, 2 Sn at 2.19–2.60 Å
O ×2; neighbours 1 P at 1.54 Å, 1 Li at 2.04 Å, 1 Sn at 2.22 Å
O ×2; neighbours 1 P at 1.57 Å, 3 Sn at 2.14–2.88 Å
O ×2; neighbours 1 P at 1.55 Å, 2 Sn at 2.21–2.84 Å
O ×2; neighbours 1 P at 1.56 Å, 1 Sn at 2.13 Å, 1 Li at 2.28 Å
O ×2; neighbours 1 P at 1.51 Å, 2 Sn at 2.54–2.57 Å
O ×2; neighbours 1 P at 1.56 Å, 2 Sn at 2.16–2.43 Å
O ×2; neighbours 1 P at 1.53 Å, 1 Sn at 2.11 Å
O ×2; neighbours 1 P at 1.48 Å, 1 Li at 1.85 Å
O ×2; neighbours 1 P at 1.59 Å, 2 Sn at 2.31 Å
O ×2; neighbours 1 P at 1.53 Å, 1 Li at 2.22 Å, 1 Sn at 2.27 Å
O ×2; neighbours 1 P at 1.55 Å, 1 Sn at 2.13 Å
Volume 290.1 Å³ per formula unit, formation energy -41.93 eV per formula unit

---

CaMg6Nb
Space group P-6m2 (No. 187), 8 atoms in the conventional cell
Cell: a = 6.411 Å, c = 5.070 Å
Ca ×1; neighbours 12 Mg at 3.18–3.21 Å
Mg ×3; neighbours 8 Mg at 3.03–3.39 Å, 2 Nb at 3.08 Å, 2 Ca at 3.21 Å
Mg ×3; neighbours 8 Mg at 3.09–3.32 Å, 2 Ca at 3.18 Å, 2 Nb at 3.21 Å
Nb ×1; neighbours 12 Mg at 3.08–3.21 Å
Volume 180.5 Å³ per formula unit, formation energy 1.26 eV per formula unit